Relaxed crystal structure (calculated, ±3 kJ/mol per atom)

### BaRhF6
Space group C2/m (No. 12), 16 atoms in the conventional cell
Cell: a = 6.464 Å, b = 7.468 Å, c = 4.814 Å, β = 102.76 °
Ba ×2 at 0.5000 0.0000 0.5000
Rh ×2 at 0.5000 0.5000 0.0000
F ×8 at 0.6033 0.3256 0.2801
F ×4 at 0.2809 0.0000 0.9269
Volume 113.3 Å³ per formula unit, formation energy −2005 kJ/mol